# Crystal structures (calculated, ±0.03 eV/atom)

MgFe6O6F6
Space group Pm (No. 6), 19 atoms in the conventional cell
Cell: a = 5.032 Å, b = 2.973 Å, c = 14.175 Å, β = 90.37 °
Mg ×1 at 0.8886 0.0000 0.1622; neighbours 3 F at 1.94–1.99 Å, 3 O at 2.00–2.08 Å
Fe ×1 at 0.0775 0.5000 0.9697; neighbours 4 O at 1.93–2.01 Å, 1 F at 1.97 Å
Fe ×1 at 0.9497 0.5000 0.3563; neighbours 2 O at 1.87–2.00 Å, 4 F at 2.07–2.36 Å
Fe ×1 at 0.0640 0.5000 0.6630; neighbours 2 O at 1.83–1.98 Å, 4 F at 1.99–2.05 Å
Fe ×1 at 0.3659 0.0000 0.1811; neighbours 3 O at 1.99–2.07 Å, 3 F at 2.01–2.28 Å
Fe ×1 at 0.5024 0.0000 0.5056; neighbours 4 O at 1.93–1.99 Å, 2 F at 2.05–2.27 Å
Fe ×1 at 0.6307 0.0000 0.8167; neighbours 3 O at 1.87–1.89 Å, 3 F at 2.17–2.22 Å
O ×1 at 0.8805 0.0000 0.9172; neighbours 3 Fe at 1.89–1.93 Å
O ×1 at 0.7633 0.5000 0.7522; neighbours 3 Fe at 1.87–1.98 Å
O ×1 at 0.6801 0.5000 0.4467; neighbours 3 Fe at 1.87–1.93 Å
O ×1 at 0.3352 0.5000 0.5772; neighbours 3 Fe at 1.83–1.99 Å
O ×1 at 0.1126 0.5000 0.2279; neighbours 3 Fe at 2.00–2.07 Å, 2 Mg at 2.08 Å
O ×1 at 0.1623 0.0000 0.0603; neighbours 3 Fe at 1.99–2.01 Å, 1 Mg at 2.00 Å
F ×1 at 0.6685 0.0000 0.2738; neighbours 1 Mg at 1.94 Å, 3 Fe at 2.01–2.36 Å
F ×1 at 0.8673 0.0000 0.6007; neighbours 3 Fe at 1.99–2.27 Å
F ×1 at 0.6561 0.5000 0.1171; neighbours 2 Mg at 1.99 Å, 2 Fe at 2.28 Å
F ×1 at 0.3976 0.5000 0.8904; neighbours 3 Fe at 1.97–2.17 Å
F ×1 at 0.1966 0.0000 0.4092; neighbours 3 Fe at 2.05–2.07 Å
F ×1 at 0.2453 0.0000 0.7391; neighbours 3 Fe at 2.05–2.22 Å
Volume 212.1 Å³ per formula unit, formation energy -2.102 eV/atom

MgFe6O10F2
Space group P1 (No. 1), 19 atoms in the conventional cell
Cell: a = 5.006 Å, b = 5.543 Å, c = 7.331 Å, α = 82.22 °, β = 84.35 °, γ = 82.72 °
Mg ×1 at 0.5007 0.8297 0.1707; neighbours 1 F at 1.90 Å, 5 O at 1.96–2.18 Å
Fe ×1 at 0.5380 0.8532 0.6826; neighbours 5 O at 1.84–1.94 Å
Fe ×1 at 0.4183 0.4309 0.9741; neighbours 5 O at 1.86–2.09 Å
Fe ×1 at 0.5679 0.2249 0.3643; neighbours 5 O at 1.83–2.04 Å
Fe ×1 at 0.9840 0.3121 0.6723; neighbours 5 O at 1.92–2.01 Å, 1 F at 2.04 Å
Fe ×1 at 0.0000 0.6505 0.3413; neighbours 4 O at 1.87–2.00 Å, 2 F at 1.97–2.06 Å
Fe ×1 at 0.9827 0.9892 0.9858; neighbours 5 O at 1.78–1.97 Å, 1 F at 2.20 Å
O ×1 at 0.8566 0.3569 0.4296; neighbours 3 Fe at 1.83–1.92 Å
O ×1 at 0.8210 0.0151 0.7609; neighbours 3 Fe at 1.89–1.94 Å
O ×1 at 0.8737 0.7073 0.0959; neighbours 2 Fe at 1.78–1.94 Å, 1 Mg at 1.96 Å
O ×1 at 0.6510 0.1563 0.1001; neighbours 3 Fe at 1.97–2.02 Å, 1 Mg at 2.03 Å
O ×1 at 0.6561 0.5287 0.7600; neighbours 3 Fe at 1.85–2.01 Å
O ×1 at 0.6677 0.8566 0.4295; neighbours 3 Fe at 1.90–2.04 Å, 1 Mg at 2.18 Å
O ×1 at 0.3414 0.1389 0.5886; neighbours 3 Fe at 1.84–2.00 Å
O ×1 at 0.3563 0.5037 0.2367; neighbours 3 Fe at 1.94–2.01 Å, 1 Mg at 2.01 Å
O ×1 at 0.3301 0.8106 0.9185; neighbours 3 Fe at 1.93–2.09 Å, 1 Mg at 2.13 Å
O ×1 at 0.1303 0.2809 0.9154; neighbours 3 Fe at 1.85–1.97 Å
F ×1 at 0.1548 0.9777 0.2520; neighbours 1 Mg at 1.90 Å, 2 Fe at 2.06–2.20 Å
F ×1 at 0.1555 0.6267 0.5801; neighbours 2 Fe at 1.97–2.04 Å
Volume 199.2 Å³ per formula unit, formation energy -1.790 eV/atom